# TMg6YO8, T = Li, Na and Rb, space group P4/mmm (No. 123) (computed, ±3 kJ/mol per atom)

| compound | a (Å) | c (Å) | volume per formula unit (Å³) | T–O distance (Å) | formation energy from the elements (kJ/mol) |
| --- | --- | --- | --- | --- | --- |
| LiMg6YO8 | 4.297 | 8.682 | 160.3 | 2.14 | -4706 |
| NaMg6YO8 | 4.343 | 8.794 | 165.9 | 2.17 | -4588 |
| RbMg6YO8 | 4.559 | 9.051 | 188.1 | 2.28 | -3986 |

# Mg2TY, T = La, Pr, Pm, Ho and Lu, space group Fm-3m (No. 225) (±0.05 eV per atom)

{"compound": "Mg2LaY", "a (Å)": "7.742", "volume per formula unit (Å³)": "116.0", "T–Mg distance (Å)": "3.35", "formation energy (eV per formula unit)": "−0.53"}
{"compound": "Mg2PrY", "a (Å)": "7.655", "volume per formula unit (Å³)": "112.2", "T–Mg distance (Å)": "3.31", "formation energy (eV per formula unit)": "−0.50"}
{"compound": "Mg2PmY", "a (Å)": "7.623", "volume per formula unit (Å³)": "110.8", "T–Mg distance (Å)": "3.30", "formation energy (eV per formula unit)": "−0.48"}
{"compound": "Mg2HoY", "a (Å)": "7.535", "volume per formula unit (Å³)": "107.0", "T–Mg distance (Å)": "3.26", "formation energy (eV per formula unit)": "−0.44"}
{"compound": "Mg2LuY", "a (Å)": "7.502", "volume per formula unit (Å³)": "105.5", "T–Mg distance (Å)": "3.25", "formation energy (eV per formula unit)": "−0.38"}

# MgY4J, J = Co, Rh and Ir, space group F-43m (No. 216) (±5 kJ/mol per atom)

{"compound": "MgY4Co", "a (Å)": "13.627", "volume per formula unit (Å³)": "158.2", "J–Y distance (Å)": "2.78", "energy of formation (kJ/mol)": "-78"}
{"compound": "MgY4Rh", "a (Å)": "13.712", "volume per formula unit (Å³)": "161.1", "J–Y distance (Å)": "2.82", "energy of formation (kJ/mol)": "-220"}
{"compound": "MgY4Ir", "a (Å)": "13.726", "volume per formula unit (Å³)": "161.6", "J–Y distance (Å)": "2.81", "energy of formation (kJ/mol)": "-228"}

# Polymorphs of LiMg6YO8 (±10 kJ/mol)

A) P4/mmm, 158.6 Å³ per formula unit, relative energy 0.0 kJ/mol
   Li: 6 O at 2.14–2.25 Å
   Y: 6 O at 2.14–2.25 Å
   Mg: 6 O at 2.06–2.24 Å
   O: 2 to 6 Mg at 2.06–2.24 Å, 0 to 2 Y at 2.14–2.25 Å, 0 to 2 Li at 2.14–2.25 Å

B) P4/mmm, 160.3 Å³ per formula unit, relative energy 70.7 kJ/mol
   Li: 6 O at 2.14 Å
   Y: 6 O at 2.15–2.20 Å
   Mg: 6 O at 1.96–2.38 Å
   O: 0 to 2 Li at 2.14 Å, 4 to 6 Mg at 1.96–2.38 Å, 0 to 2 Y at 2.15–2.20 Å

# Crystal structures (±0.05 eV per atom)

MgY2
Space group P-6m2 (No. 187), 6 atoms in the conventional cell
Cell: a = 3.539 Å, c = 16.731 Å
Y ×1 at 0.0000 0.0000 0.5000; neighbours 12 Y at 3.53 Å
Y ×2 at 0.6667 0.3333 0.3280; neighbours 3 Mg at 3.43 Å, 9 Y at 3.53 Å
Y ×1 at 0.6667 0.3333 0.0000; neighbours 6 Mg at 3.41 Å, 6 Y at 3.54 Å
Mg ×2 at 0.0000 0.0000 0.1635; neighbours 6 Y at 3.41 Å
Volume 90.7 Å³ per formula unit, formation energy 0.19 eV per formula unit

---

MgY
Space group Amm2 (No. 38), 12 atoms in the conventional cell
Cell: a = 5.310 Å, b = 3.880 Å, c = 16.188 Å
Y ×2 at 0.5000 0.5000 0.5237; neighbours 8 Mg at 3.23–3.89 Å, 6 Y at 3.55–3.88 Å
Y ×2 at 0.5000 0.5000 0.8397; neighbours 4 Mg at 3.19–3.49 Å, 8 Y at 3.35–3.88 Å
Y ×2 at 0.0000 0.0000 0.8779; neighbours 6 Mg at 3.30–4.12 Å, 8 Y at 3.35–3.88 Å
Mg ×2 at 0.5000 0.0000 0.6830; neighbours 6 Y at 3.19–4.12 Å, 6 Mg at 3.30–3.49 Å
Mg ×2 at 0.0000 0.0000 0.5430; neighbours 4 Mg at 3.19–3.49 Å, 6 Y at 3.30 Å
Mg ×2 at 0.0000 0.5000 0.6996; neighbours 6 Mg at 3.19–3.30 Å, 6 Y at 3.48–3.89 Å
Volume 55.6 Å³ per formula unit, formation energy −0.05 eV per formula unit

---

MgY
Space group P-6m2 (No. 187), 6 atoms in the conventional cell
Cell: a = 3.491 Å, c = 16.293 Å
Y ×1 at 0.3333 0.6667 0.0000; neighbours 12 Y at 3.49–3.54 Å
Y ×2 at 0.6667 0.3333 0.8215; neighbours 3 Mg at 3.39 Å, 9 Y at 3.49–3.54 Å
Mg ×2 at 0.3333 0.6667 0.6540; neighbours 9 Mg at 3.22–3.49 Å, 3 Y at 3.39 Å
Mg ×1 at 0.6667 0.3333 0.5000; neighbours 12 Mg at 3.22–3.49 Å
Volume 57.3 Å³ per formula unit, formation energy 0.09 eV per formula unit

---

Mg5Y
Space group P-62m (No. 189), 6 atoms in the conventional cell
Cell: a = 5.744 Å, c = 5.110 Å
Y ×1 at 0.0000 0.0000 0.5000; neighbours 12 Mg at 3.32 Å
Mg ×3 at 0.0000 0.6303 0.0000; neighbours 8 Mg at 3.14 Å, 2 Y at 3.32 Å
Mg ×2 at 0.6667 0.3333 0.5000; neighbours 9 Mg at 3.14–3.32 Å, 3 Y at 3.32 Å
Volume 146.0 Å³ per formula unit, formation energy −0.13 eV per formula unit

---

Mg5Y
Space group C2/m (No. 12), 12 atoms in the conventional cell
Cell: a = 11.708 Å, b = 3.784 Å, c = 6.949 Å, β = 107.91 °
Y ×2 at 0.5000 0.0000 0.5000; neighbours 12 Mg at 3.22–3.63 Å, 2 Y at 3.78 Å
Mg ×4 at 0.8261 0.0000 0.6715; neighbours 7 Mg at 3.09–3.37 Å, 3 Y at 3.26–3.63 Å
Mg ×4 at 0.8269 0.0000 0.1572; neighbours 7 Mg at 3.03–3.37 Å, 2 Y at 3.22 Å
Mg ×2 at 0.5000 0.0000 0.0000; neighbours 8 Mg at 3.17–3.20 Å, 2 Y at 3.47 Å
Volume 146.5 Å³ per formula unit, formation energy −0.13 eV per formula unit

---

MgY
Space group Cmmm (No. 65), 12 atoms in the conventional cell
Cell: a = 3.817 Å, b = 16.098 Å, c = 5.371 Å
Y ×4 at 0.5000 0.8406 0.5000; neighbours 8 Mg at 3.20–3.79 Å, 6 Y at 3.49–3.82 Å
Y ×2 at 0.5000 0.0000 0.0000; neighbours 8 Mg at 3.29–3.40 Å, 6 Y at 3.71–3.82 Å
Mg ×2 at 0.0000 0.0000 0.5000; neighbours 8 Y at 3.20–3.29 Å
Mg ×4 at 0.0000 0.1748 0.0000; neighbours 2 Mg at 3.08 Å, 8 Y at 3.30–3.79 Å
Volume 55.0 Å³ per formula unit, formation energy −0.13 eV per formula unit

---

Mg2Y
Space group P-3m1 (No. 164), 6 atoms in the conventional cell
Cell: a = 3.395 Å, c = 16.062 Å
Y ×2 at 0.3333 0.6667 0.5910; neighbours 9 Y at 3.40–3.52 Å, 3 Mg at 3.40 Å
Mg ×2 at 0.3333 0.6667 0.9215; neighbours 12 Mg at 3.19–3.40 Å
Mg ×2 at 0.6667 0.3333 0.7637; neighbours 9 Mg at 3.20–3.40 Å, 3 Y at 3.40 Å
Volume 80.2 Å³ per formula unit, formation energy 0.12 eV per formula unit

---

MgY2
Space group Cmmm (No. 65), 12 atoms in the conventional cell
Cell: a = 4.918 Å, b = 14.563 Å, c = 4.913 Å
Y ×2 at 0.5000 0.0000 0.5000; neighbours 4 Mg at 3.46 Å, 8 Y at 3.48 Å
Y ×4 at 0.0000 0.1689 0.5000; neighbours 6 Y at 3.41–3.48 Å, 6 Mg at 3.42–3.48 Å
Y ×2 at 0.0000 0.0000 0.0000; neighbours 4 Mg at 3.46 Å, 8 Y at 3.48 Å
Mg ×4 at 0.0000 0.3326 0.0000; neighbours 10 Y at 3.42–3.48 Å, 2 Mg at 3.44 Å
Volume 88.0 Å³ per formula unit, formation energy 0.05 eV per formula unit

# Polymorphs of Mg2Y (±0.5 kcal/mol)

1) Fd-3m, 77.1 Å³ per formula unit, relative energy 0.0 kcal/mol; a = 8.511 Å; origin choice 2
   Y (0.125, 0.625, 0.625): 12 Mg at 3.53 Å, 4 Y at 3.69 Å
   Mg (0.000, 0.750, 0.250): 6 Mg at 3.01 Å, 6 Y at 3.53 Å
2) Cmcm, 76.9 Å³ per formula unit, relative energy 3.4 kcal/mol; a = 4.687 Å, b = 13.101 Å, c = 5.012 Å
   Y (0.500, 0.409, 0.750): 10 Mg at 3.19–3.43 Å, 4 Y at 3.46–4.69 Å
   Mg (0.500, 0.742, 0.750): 8 Mg at 3.06–3.44 Å, 4 Y at 3.19 Å
   Mg (0.000, 0.592, 0.750): 6 Mg at 3.06–3.48 Å, 6 Y at 3.36–3.43 Å
3) P-3m1, 80.2 Å³ per formula unit, relative energy 10.4 kcal/mol; a = 3.395 Å, c = 16.062 Å
   Y (0.333, 0.667, 0.591): 9 Y at 3.40–3.52 Å, 3 Mg at 3.40 Å
   Mg (0.333, 0.667, 0.922): 12 Mg at 3.19–3.40 Å
   Mg (0.667, 0.333, 0.764): 9 Mg at 3.20–3.40 Å, 3 Y at 3.40 Å
4) C2/m, 78.4 Å³ per formula unit, relative energy 4.9 kcal/mol; a = 12.419 Å, b = 3.779 Å, c = 7.059 Å, β = 108.8 °
   Y (0.340, 0.500, 0.414): 9 Mg at 3.21–3.93 Å, 5 Y at 3.44–3.78 Å
   Mg (0.159, 0.000, 0.078): 6 Mg at 3.13–3.38 Å, 4 Y at 3.29–3.59 Å
   Mg (0.006, 0.500, 0.236): 5 Mg at 3.13–3.28 Å, 5 Y at 3.21–3.93 Å

# Polymorphs of MgY5 (±0.9 kcal/mol)

A) Amm2, 186.9 Å³ per formula unit, energy above the lowest 2.2 kcal/mol
   Y: 12 Y at 3.49–3.63 Å
   Y: 8 Y at 3.48–3.63 Å, 4 Mg at 3.48 Å
   Y: 2 Mg at 3.45 Å, 10 Y at 3.48–3.63 Å
   Y: 2 Mg at 3.48 Å, 10 Y at 3.48–3.63 Å
   Y: 10 Y at 3.49–3.63 Å, 2 Mg at 3.58 Å
   Mg: 10 Y at 3.45–3.58 Å
B) P-62m, 185.3 Å³ per formula unit, energy above the lowest 4.2 kcal/mol
   Y: 2 Mg at 3.44 Å, 10 Y at 3.46–3.63 Å
   Y: 9 Y at 3.50–3.57 Å, 3 Mg at 3.57 Å
   Mg: 12 Y at 3.44–3.57 Å
C) Cm, 185.9 Å³ per formula unit, energy above the lowest 0.0 kcal/mol
   Y: 2 Mg at 3.38 Å, 11 Y at 3.49–4.71 Å
   Y: 3 Mg at 3.38–3.62 Å, 10 Y at 3.41–4.59 Å
   Y: 2 Mg at 3.40 Å, 12 Y at 3.49–4.71 Å
   Y: 11 Y at 3.45–3.62 Å, 1 Mg at 3.64 Å
   Y: 10 Y at 3.41–3.63 Å, 2 Mg at 3.55 Å
   Mg: 10 Y at 3.38–3.64 Å

# Polymorphs of MgY (±1.3 kJ/mol)

1) Amm2, 55.1 Å³ per formula unit, energy above the lowest 15.5 kJ/mol
   Y: 6 Mg at 3.31–3.43 Å, 7 Y at 3.52–3.99 Å
   Y: 8 Mg at 3.14–3.59 Å, 5 Y at 3.52–3.99 Å
   Y: 7 Mg at 3.25–4.03 Å, 6 Y at 3.58 Å
   Mg: 6 Y at 3.15–3.31 Å, 2 Mg at 3.23 Å
   Mg: 4 Mg at 3.23 Å, 9 Y at 3.43–4.03 Å
   Mg: 6 Y at 3.14–3.31 Å, 2 Mg at 3.23 Å
2) P-3m1, 57.3 Å³ per formula unit, energy above the lowest 33.3 kJ/mol
   Y: 3 Mg at 3.37 Å, 9 Y at 3.49–3.55 Å
   Mg: 9 Mg at 3.22–3.49 Å, 3 Y at 3.37 Å
3) C2/m, 55.7 Å³ per formula unit, energy above the lowest 22.3 kJ/mol
   Y: 6 Mg at 3.30–4.07 Å, 7 Y at 3.43–3.54 Å
   Y: 8 Y at 3.43–3.54 Å, 4 Mg at 3.47 Å
   Mg: 6 Mg at 3.10–3.49 Å, 6 Y at 3.40–4.07 Å
   Mg: 6 Mg at 3.10–3.49 Å, 4 Y at 3.30 Å
4) Pm-3m, 54.3 Å³ per formula unit, energy above the lowest 0.0 kJ/mol
   Y: 8 Mg at 3.28 Å, 6 Y at 3.79 Å
   Mg: 8 Y at 3.28 Å
5) Cm, 55.4 Å³ per formula unit, energy above the lowest 15.0 kJ/mol
   Y: 6 Mg at 3.34–3.50 Å, 7 Y at 3.58–3.77 Å
   Y: 6 Mg at 3.23–3.67 Å, 7 Y at 3.50–3.77 Å
   Y: 7 Mg at 3.27–4.12 Å, 6 Y at 3.50–3.64 Å
   Mg: 4 Mg at 3.13–3.15 Å, 6 Y at 3.35–3.67 Å
   Mg: 3 Mg at 3.13–3.21 Å, 6 Y at 3.23–3.35 Å
   Mg: 3 Mg at 3.15–3.21 Å, 7 Y at 3.25–4.12 Å
6) Amm2, 55.6 Å³ per formula unit, energy above the lowest 20.1 kJ/mol
   Y: 8 Mg at 3.23–3.89 Å, 6 Y at 3.55–3.88 Å
   Y: 4 Mg at 3.19–3.49 Å, 8 Y at 3.35–3.88 Å
   Y: 6 Mg at 3.30–4.12 Å, 8 Y at 3.35–3.88 Å
   Mg: 6 Y at 3.19–4.12 Å, 6 Mg at 3.30–3.49 Å
   Mg: 4 Mg at 3.19–3.49 Å, 6 Y at 3.30 Å
   Mg: 6 Mg at 3.19–3.30 Å, 6 Y at 3.48–3.89 Å